Relaxed crystal structure (calculated, machine-learned potential, ±0.03 eV/atom)

### Fe2TiO4
Space group C2/c (No. 15), 56 atoms in the conventional cell
Cell: a = 10.299 Å, b = 6.094 Å, c = 10.214 Å, β = 107.14 °
Ti ×4 at 0.0000 0.2661 0.2500; neighbours 6 O at 1.87–2.08 Å
Ti ×4 at 0.0000 0.0000 0.5000; neighbours 6 O at 1.95–1.98 Å
Fe ×4 at 0.2500 0.7500 0.0000; neighbours 6 O at 2.04–2.15 Å
Fe ×4 at 0.0000 0.5000 0.0000; neighbours 6 O at 2.04–2.18 Å
Fe ×8 at 0.6850 0.7463 0.8091; neighbours 4 O at 1.99–2.01 Å
O ×8 at 0.6089 0.7422 0.6040; neighbours 1 Ti at 1.97 Å, 3 Fe at 2.01–2.04 Å
O ×8 at 0.6113 0.7272 0.1210; neighbours 2 Ti at 1.98–2.00 Å, 2 Fe at 2.01–2.18 Å
O ×8 at 0.8812 0.5303 0.6396; neighbours 1 Ti at 1.87 Å, 3 Fe at 1.99–2.14 Å
O ×8 at 0.8897 0.9815 0.6257; neighbours 2 Ti at 1.95–2.08 Å, 2 Fe at 1.99–2.15 Å
Volume 76.6 Å³ per formula unit, formation energy -2.229 eV/atom


Relaxed crystal structures (±3 kJ/mol per atom)

Fe9Ti3O16
Space group P-1 (No. 2), 56 atoms in the conventional cell
Cell: a = 5.959 Å, b = 10.307 Å, c = 10.399 Å, α = 98.76 °, β = 90.17 °, γ = 106.47 °
Ti ×2; neighbours 6 O at 1.84–2.19 Å
Ti ×2; neighbours 6 O at 1.89–2.06 Å
Ti ×1; neighbours 6 O at 1.96 Å
Ti ×1; neighbours 6 O at 1.94–1.99 Å
Fe ×2; neighbours 4 O at 1.95–2.02 Å
Fe ×2; neighbours 6 O at 2.04–2.15 Å
Fe ×2; neighbours 4 O at 1.87–1.90 Å
Fe ×2; neighbours 6 O at 2.04–2.15 Å
Fe ×1; neighbours 6 O at 2.05–2.13 Å
Fe ×2; neighbours 4 O at 1.88–1.92 Å
Fe ×1; neighbours 6 O at 2.01–2.19 Å
Fe ×2; neighbours 6 O at 1.98–2.16 Å
Fe ×2; neighbours 4 O at 1.96–2.04 Å
Fe ×1; neighbours 6 O at 2.01–2.17 Å
Fe ×1; neighbours 6 O at 2.01–2.14 Å
O ×2; neighbours 2 Ti at 1.96–2.04 Å, 2 Fe at 2.00–2.15 Å
O ×2; neighbours 3 Fe at 1.87–2.11 Å, 1 Ti at 2.06 Å
O ×2; neighbours 2 Ti at 1.97–2.03 Å, 2 Fe at 2.02–2.15 Å
O ×2; neighbours 3 Fe at 1.89–2.13 Å, 1 Ti at 2.00 Å
O ×2; neighbours 3 Fe at 1.90–2.15 Å, 1 Ti at 1.96 Å
O ×2; neighbours 4 Fe at 1.88–2.05 Å
O ×2; neighbours 1 Ti at 1.84 Å, 3 Fe at 2.01–2.13 Å
O ×2; neighbours 2 Fe at 1.92–2.14 Å, 2 Ti at 1.99–2.19 Å
O ×2; neighbours 3 Fe at 1.89–2.19 Å, 1 Ti at 1.95 Å
O ×2; neighbours 1 Ti at 1.97 Å, 3 Fe at 2.01–2.04 Å
O ×2; neighbours 3 Fe at 1.90–2.12 Å, 1 Ti at 1.98 Å
O ×2; neighbours 4 Fe at 1.95–2.01 Å
O ×2; neighbours 1 Ti at 1.89 Å, 3 Fe at 1.96–2.12 Å
O ×2; neighbours 3 Fe at 1.89–2.17 Å, 1 Ti at 1.95 Å
O ×2; neighbours 2 Ti at 1.94–2.03 Å, 2 Fe at 2.04–2.16 Å
O ×2; neighbours 1 Ti at 1.95 Å, 3 Fe at 1.99–2.12 Å
Volume 302.3 Å³ per formula unit, formation energy −5629 kJ/mol

Fe2TiO4
Space group C2/c (No. 15), 28 atoms in the conventional cell
Cell: a = 8.252 Å, b = 8.790 Å, c = 5.870 Å, β = 133.99 °
Ti ×4; neighbours 6 O at 1.94–1.99 Å
Fe ×4; neighbours 4 O at 1.98–2.02 Å
Fe ×4; neighbours 6 O at 2.03–2.18 Å
O ×8; neighbours 2 Ti at 1.99 Å, 2 Fe at 2.02–2.18 Å
O ×8; neighbours 1 Ti at 1.94 Å, 3 Fe at 1.98–2.12 Å
Volume 76.6 Å³ per formula unit, formation energy −1496 kJ/mol

Fe2TiO5
Space group C2/c (No. 15), 32 atoms in the conventional cell
Cell: a = 10.064 Å, b = 4.996 Å, c = 7.020 Å, β = 111.12 °
Ti ×4; neighbours 6 O at 1.94–1.99 Å
Fe ×8; neighbours 6 O at 1.88–2.23 Å
O ×4; neighbours 2 Ti at 1.99 Å, 2 Fe at 2.12 Å
O ×8; neighbours 1 Ti at 1.94 Å, 3 Fe at 1.99–2.23 Å
O ×8; neighbours 2 Fe at 1.88–1.92 Å, 1 Ti at 1.94 Å
Volume 82.3 Å³ per formula unit, formation energy −1752 kJ/mol